# ThSb polymorphs (calculated, from a machine-learned potential, ±1.3 kJ/mol)

a) Fm-3m, 62.4 Å³ per formula unit, energy above the lowest 0.0 kJ/mol
   Th: 6 Sb at 3.15 Å, 12 Th at 4.45 Å
   Sb: 6 Th at 3.15 Å

b) Pm-3m, 55.5 Å³ per formula unit, energy above the lowest 16.1 kJ/mol
   Th: 8 Sb at 3.30 Å, 6 Th at 3.81 Å
   Sb: 8 Th at 3.30 Å

# ThSe polymorphs

A) Fm-3m, 50.9 Å³ per formula unit, relative energy 0.0 kJ/mol; a = 5.884 Å
   Th (0.000, 0.500, 0.000): 6 Se at 2.94 Å
   Se (0.000, 0.000, 0.000): 6 Th at 2.94 Å

B) Pm-3m, 47.7 Å³ per formula unit, relative energy 24.9 kJ/mol; a = 3.627 Å
   Th (0.000, 0.000, 0.000): 8 Se at 3.14 Å
   Se (0.500, 0.500, 0.500): 8 Th at 3.14 Å

# ThSi2 polymorphs (±1.9 kJ/mol)

a) I4_1/amd, 60.3 Å³ per formula unit, energy above the lowest 0.0 kJ/mol; a = 4.085 Å, c = 14.460 Å; origin choice 2
   Th (0.000, 0.750, 0.625): 12 Si at 3.13–3.16 Å, 8 Th at 4.08–4.15 Å
   Si (0.500, 0.250, 0.542): 3 Si at 2.37–2.40 Å, 6 Th at 3.13–3.16 Å
b) P6/mmm, 60.2 Å³ per formula unit, energy above the lowest 0.7 kJ/mol; a = 4.121 Å, c = 4.094 Å
   Th (0.000, 0.000, 0.000): 12 Si at 3.14 Å, 8 Th at 4.09–4.12 Å
   Si (0.667, 0.333, 0.500): 3 Si at 2.38 Å, 6 Th at 3.14 Å

# ThSiO4 polymorphs (±0.9 kcal/mol)

A) I4_1/amd, 79.6 Å³ per formula unit, relative energy 0.0 kcal/mol; a = 7.111 Å, c = 6.294 Å; origin choice 2
   Th (0.000, 0.250, 0.875): 8 O at 2.36–2.45 Å
   Si (0.500, 0.750, 0.875): 4 O at 1.63 Å
   O (0.677, 0.750, 0.041): 1 Si at 1.63 Å, 2 Th at 2.36–2.45 Å

B) P2_1/c, 73.3 Å³ per formula unit, relative energy 0.8 kcal/mol; a = 6.469 Å, b = 6.947 Å, c = 8.042 Å, β = 125.8 °
   Th (0.815, 0.346, 0.217): 10 O at 2.38–3.28 Å
   Si (0.310, 0.338, 0.198): 4 O at 1.62 Å
   O (0.824, 0.002, 0.251): 1 Si at 1.62 Å, 2 Th at 2.40–2.45 Å
   O (0.602, 0.286, 0.380): 1 Si at 1.62 Å, 2 Th at 2.39–2.43 Å
   O (0.106, 0.339, 0.611): 1 Si at 1.63 Å, 3 Th at 2.48–2.79 Å
   O (0.346, 0.106, 0.521): 1 Si at 1.62 Å, 3 Th at 2.38–3.28 Å

# ThTi3 polymorphs (±3 kJ/mol)

1) I4/mmm, 82.8 Å³ per formula unit, energy above the lowest 0.0 kJ/mol; a = 4.400 Å, c = 8.556 Å
   Th (0.000, 0.000, 0.000): 14 Ti at 3.07–4.28 Å, 4 Th at 4.40 Å
   Ti (0.000, 0.500, 0.250): 8 Ti at 3.07–3.11 Å, 4 Th at 3.07 Å
   Ti (0.500, 0.500, 0.000): 8 Ti at 3.07 Å, 6 Th at 3.11–4.28 Å
2) Fm-3m, 81.7 Å³ per formula unit, energy above the lowest 3.4 kJ/mol; a = 6.887 Å
   Th (0.500, 0.500, 0.000): 14 Ti at 2.98–3.44 Å, 12 Th at 4.87 Å
   Ti (0.750, 0.250, 0.750): 4 Th at 2.98 Å, 10 Ti at 2.98–3.44 Å
   Ti (0.500, 0.500, 0.500): 8 Ti at 2.98 Å, 6 Th at 3.44 Å

# ThZr2 polymorphs (±0.5 kcal/mol)

1) P-3m1, 77.7 Å³ per formula unit, energy above the lowest 2.9 kcal/mol
   Th: 6 Th at 3.33 Å, 12 Zr at 3.40–4.76 Å
   Zr: 9 Zr at 3.14–3.33 Å, 6 Th at 3.40–4.76 Å

2) I4/mmm, 77.9 Å³ per formula unit, energy above the lowest 0.0 kcal/mol
   Th: 8 Th at 3.31–4.68 Å, 10 Zr at 3.43–4.62 Å
   Zr: 8 Zr at 3.15–3.31 Å, 5 Th at 3.43–4.62 Å